# Crystal structure (calculated, ±3 kJ/mol per atom)

Na2NdCPO7
Space group P-1 (No. 2), 24 atoms in the conventional cell
Cell: a = 5.590 Å, b = 6.546 Å, c = 9.548 Å, α = 81.41 °, β = 89.85 °, γ = 79.83 °
Na ×2 at 0.6597 0.4882 0.1996; neighbours 5 O at 2.24–2.54 Å
Na ×2 at 0.8046 0.9871 0.1683; neighbours 4 O at 2.23–2.33 Å
Nd ×2 at 0.2204 0.2080 0.3977; neighbours 9 O at 2.39–3.27 Å
P ×2 at 0.2359 0.7144 0.4263; neighbours 4 O at 1.51–1.55 Å
C ×2 at 0.2574 0.2343 0.0963; neighbours 3 O at 1.25–1.31 Å
O ×2 at 0.7244 0.7544 0.0354; neighbours 1 C at 1.25 Å, 2 Na at 2.23–2.24 Å
O ×2 at 0.0501 0.2411 0.1590; neighbours 1 C at 1.30 Å, 2 Na at 2.33–2.54 Å, 1 Nd at 2.44 Å
O ×2 at 0.4482 0.2117 0.1798; neighbours 1 C at 1.31 Å, 2 Na at 2.27–2.36 Å, 1 Nd at 2.44 Å
O ×2 at 0.0085 0.8859 0.3809; neighbours 1 P at 1.55 Å, 1 Na at 2.28 Å, 2 Nd at 2.52–2.62 Å
O ×2 at 0.2922 0.5580 0.3236; neighbours 1 P at 1.51 Å, 1 Na at 2.38 Å, 1 Nd at 2.40 Å
O ×2 at 0.8214 0.3953 0.4268; neighbours 1 P at 1.54 Å, 1 Na at 2.31 Å, 2 Nd at 2.39–3.27 Å
O ×2 at 0.4448 0.8382 0.4372; neighbours 1 P at 1.55 Å, 2 Nd at 2.40–2.50 Å
Volume 170.0 Å³ per formula unit, formation energy -3054 kJ/mol